Crystal structure (calculated, ±3 kJ/mol per atom)

Li2FeCPO7
Space group P2_1/m (No. 11), 24 atoms in the conventional cell
Cell: a = 4.952 Å, b = 6.308 Å, c = 8.384 Å, β = 93.61 °
Li ×4 at 0.2833 0.9877 0.2089; neighbours 5 O at 1.97–2.26 Å
Fe ×2 at 0.2851 0.2500 0.6473; neighbours 6 O at 1.93–2.14 Å
P ×2 at 0.2276 0.7500 0.5796; neighbours 4 O at 1.52–1.54 Å
C ×2 at 0.2370 0.2500 0.9414; neighbours 3 O at 1.25–1.31 Å
O ×2 at 0.4737 0.2500 0.8839; neighbours 1 C at 1.30 Å, 2 Li at 2.10 Å, 1 Fe at 2.14 Å
O ×2 at 0.9641 0.7500 0.1679; neighbours 1 C at 1.31 Å, 1 Fe at 2.04 Å, 2 Li at 2.19 Å
O ×2 at 0.6681 0.2500 0.5896; neighbours 1 P at 1.54 Å, 1 Fe at 1.99 Å, 2 Li at 2.26 Å
O ×2 at 0.9155 0.7500 0.5581; neighbours 1 P at 1.54 Å, 1 Fe at 1.93 Å
O ×2 at 0.2006 0.2500 0.0878; neighbours 1 C at 1.25 Å, 2 Li at 1.97 Å
O ×4 at 0.6712 0.0562 0.3269; neighbours 1 P at 1.52 Å, 1 Fe at 1.95 Å, 1 Li at 2.15 Å
Volume 130.7 Å³ per formula unit, formation energy -2494 kJ/mol


Polymorphs of FeCO3 (±3 kJ/mol)

a) R-3c, 47.8 Å³ per formula unit, energy above the lowest 0.0 kJ/mol; a = 4.665 Å, c = 15.229 Å
   Fe (0.333, 0.667, 0.167): 6 O at 2.13 Å
   C (0.667, 0.333, 0.083): 3 O at 1.28 Å
   O (0.942, 0.608, 0.083): 1 C at 1.28 Å, 2 Fe at 2.13 Å
b) Cc, 55.7 Å³ per formula unit, energy above the lowest 497.8 kJ/mol; a = 6.292 Å, b = 5.024 Å, c = 7.322 Å, β = 105.6 °
   Fe (0.501, 0.378, 0.132): 5 O at 2.01–2.43 Å, 1 C at 2.11 Å
   C (0.505, 0.040, 0.655): 2 O at 1.24–1.36 Å, 1 Fe at 2.11 Å
   O (0.383, 0.869, 0.270): 1 C at 1.36 Å, 1 O at 1.50 Å, 1 Fe at 2.34 Å
   O (0.447, 0.405, 0.847): 1 O at 1.50 Å, 2 Fe at 2.01 Å
   O (0.611, 0.793, 0.093): 1 C at 1.24 Å, 2 Fe at 2.24–2.43 Å


Polymorphs of Li2FeCSO7 (±8 kJ/mol)

1) P-1, 131.2 Å³ per formula unit, relative energy 0.0 kJ/mol; a = 4.990 Å, b = 6.315 Å, c = 8.560 Å, α = 99.9 °, β = 96.0 °, γ = 95.4 °
   Li: 4 O at 1.92–2.07 Å
   Fe: 6 O at 2.09–2.17 Å
   C: 3 O at 1.26–1.32 Å
   S: 4 O at 1.47–1.48 Å
   O: 0 to 1 C at 1.26–1.32 Å, 0 to 2 Li at 1.92–2.07 Å, 0 to 1 Fe at 2.09–2.17 Å, 0 to 1 S at 1.47–1.48 Å

2) P2_1/m, 136.1 Å³ per formula unit, relative energy 12.9 kJ/mol; a = 4.845 Å, b = 6.330 Å, c = 8.941 Å, β = 96.9 °
   Li: 4 O at 1.97–2.09 Å
   Fe: 6 O at 2.05–2.23 Å
   C: 3 O at 1.26–1.30 Å
   S: 4 O at 1.46–1.48 Å
   O: 0 to 1 C at 1.26–1.30 Å, 0 to 2 Li at 1.97–2.09 Å, 0 to 1 Fe at 2.05–2.23 Å, 0 to 1 S at 1.46–1.48 Å